# PbO2 polymorphs (calculated, machine-learned potential, ±0.5 kcal/mol)

A) Pbcn, 39.8 Å³ per formula unit, relative energy 0.0 kcal/mol
   Pb: 6 O at 2.11–2.23 Å
   O: 3 Pb at 2.11–2.23 Å
B) Fm-3m, 36.4 Å³ per formula unit, relative energy 9.9 kcal/mol
   Pb: 8 O at 2.28 Å
   O: 4 Pb at 2.28 Å
C) Pnma, 36.6 Å³ per formula unit, relative energy 8.4 kcal/mol
   Pb: 7 O at 2.07–2.51 Å
   O: 4 Pb at 2.07–2.51 Å
   O: 3 Pb at 2.15–2.20 Å
D) P2_1/m, 49.0 Å³ per formula unit, relative energy 11.4 kcal/mol
   Pb: 4 O at 2.32–2.42 Å
   Pb: 6 O at 2.17–2.21 Å
   Pb: 4 O at 2.29–2.42 Å
   O: 3 Pb at 2.17–2.29 Å
   O: 1 O at 1.21 Å
   O: 1 O at 1.21 Å
   O: 4 Pb at 2.17–2.42 Å
E) Pnma, 38.6 Å³ per formula unit, relative energy 4.9 kcal/mol
   Pb: 7 O at 2.18–2.28 Å
   O: 4 Pb at 2.22–2.28 Å
   O: 3 Pb at 2.18–2.20 Å
F) P4_2/mnm, 41.1 Å³ per formula unit, relative energy 0.4 kcal/mol
   Pb: 6 O at 2.15 Å
   O: 3 Pb at 2.15 Å

# PbP2O7 polymorphs (±1.5 kcal/mol)

1) P2_1, 131.7 Å³ per formula unit, relative energy 11.0 kcal/mol; a = 11.409 Å, b = 12.069 Å, c = 11.482 Å, β = 90.0 °
   P: 4 O at 1.46–1.63 Å
   Pb: 6 to 8 O at 2.01–3.07 Å
   O: 0 to 2 P at 1.46–1.63 Å, 0 to 2 Pb at 2.01–3.07 Å
2) P-1, 139.2 Å³ per formula unit, relative energy 0.0 kcal/mol; a = 7.352 Å, b = 8.059 Å, c = 9.972 Å, α = 79.6 °, β = 81.6 °, γ = 74.5 °
   P: 4 O at 1.48–1.61 Å
   Pb: 7 to 8 O at 2.27–3.04 Å
   O: 0 to 2 P at 1.48–1.61 Å, 0 to 2 Pb at 2.27–3.04 Å, 0 to 1 O at 1.21 Å

# PbS polymorphs (±0.3 kcal/mol)

a) P1, 50.3 Å³ per formula unit, energy above the lowest 3.7 kcal/mol; a = 3.893 Å, b = 7.138 Å, c = 7.468 Å, α = 90.3 °, β = 104.3 °, γ = 90.4 °
   Pb (0.464, 0.509, 0.224): 7 S at 2.77–3.51 Å
   Pb (0.732, 0.442, 0.727): 7 S at 2.77–3.49 Å
   Pb (0.469, 0.007, 0.236): 5 S at 2.71–3.34 Å
   Pb (0.736, 0.945, 0.715): 5 S at 2.71–3.35 Å
   S (0.868, 0.708, 0.007): 6 Pb at 2.71–3.34 Å
   S (0.332, 0.243, 0.944): 6 Pb at 2.71–3.35 Å
   S (0.051, 0.230, 0.393): 6 Pb at 2.75–3.49 Å
   S (0.153, 0.721, 0.558): 6 Pb at 2.74–3.51 Å

b) P2_1/m, 56.7 Å³ per formula unit, energy above the lowest 4.1 kcal/mol; a = 5.828 Å, b = 3.926 Å, c = 9.913 Å, β = 90.7 °
   Pb (0.759, 0.250, 0.382): 4 S at 2.67–2.99 Å
   Pb (0.242, 0.250, 0.108): 6 S at 2.72–3.25 Å
   S (0.758, 0.250, 0.081): 5 Pb at 2.72–3.02 Å
   S (0.063, 0.750, 0.346): 5 Pb at 2.67–3.25 Å

c) Fm-3m, 51.3 Å³ per formula unit, energy above the lowest 0.0 kcal/mol; a = 5.897 Å
   Pb (0.500, 0.000, 0.000): 6 S at 2.95 Å
   S (0.500, 0.000, 0.500): 6 Pb at 2.95 Å

d) P1, 133.4 Å³ per formula unit, energy above the lowest 6.3 kcal/mol; a = 4.159 Å, b = 4.183 Å, c = 15.390 Å, α = 86.7 °, β = 86.8 °, γ = 90.0 °
   Pb (0.231, 0.245, 0.093): 5 S at 2.63–3.05 Å
   Pb (0.770, 0.784, 0.907): 5 S at 2.63–3.05 Å
   S (0.734, 0.719, 0.078): 5 Pb at 2.63–3.05 Å
   S (0.266, 0.252, 0.922): 5 Pb at 2.63–3.05 Å

e) Pma2, 58.7 Å³ per formula unit, energy above the lowest 8.6 kcal/mol; a = 6.752 Å, b = 5.827 Å, c = 5.970 Å
   Pb (0.750, 0.832, 0.994): 4 S at 2.56–3.46 Å
   Pb (0.250, 0.673, 0.539): 6 S at 2.64–3.49 Å
   S (0.500, 0.500, 0.869): 4 Pb at 2.67–2.78 Å
   S (0.750, 0.763, 0.418): 6 Pb at 2.56–3.49 Å

f) R3m, 51.3 Å³ per formula unit, energy above the lowest 0.0 kcal/mol; a = 4.168 Å, c = 10.220 Å
   Pb (0.000, 0.000, 0.021): 6 S at 2.93–2.97 Å
   S (0.333, 0.667, 0.191): 6 Pb at 2.93–2.97 Å

# PbS2 polymorphs (±0.5 kcal/mol)

A) I4/mcm, 68.7 Å³ per formula unit, energy above the lowest 0.0 kcal/mol; a = 6.080 Å, c = 7.431 Å
   Pb (0.500, 0.500, 0.250): 8 S at 3.05 Å
   S (0.621, 0.121, 0.000): 1 S at 2.08 Å, 4 Pb at 3.05 Å

B) P-3m1, 70.2 Å³ per formula unit, energy above the lowest 23.0 kcal/mol; a = 3.788 Å, c = 5.652 Å
   Pb (0.000, 0.000, 0.500): 6 S at 2.66 Å
   S (0.333, 0.667, 0.768): 3 Pb at 2.66 Å

# PbSb polymorphs (±1.3 kJ/mol)

A) Amm2, 55.9 Å³ per formula unit, energy above the lowest 4.2 kJ/mol
   Sb: 4 Sb at 3.29 Å, 4 Pb at 3.33–3.36 Å
   Pb: 4 Pb at 3.29 Å, 4 Sb at 3.33–3.36 Å

B) Fm-3m, 60.3 Å³ per formula unit, energy above the lowest 0.0 kJ/mol
   Sb: 6 Pb at 3.11 Å
   Pb: 6 Sb at 3.11 Å

# PbSe polymorphs

A) R3m, 56.6 Å³ per formula unit, energy above the lowest 0.0 kJ/mol; a = 4.308 Å, c = 10.555 Å
   Pb (0.667, 0.333, 0.324): 6 Se at 3.04–3.06 Å
   Se (0.000, 0.000, 0.489): 6 Pb at 3.04–3.06 Å
B) Cmc2_1, 55.1 Å³ per formula unit, energy above the lowest 4.0 kJ/mol; a = 4.227 Å, b = 11.715 Å, c = 4.454 Å
   Pb (0.500, 0.627, 0.760): 7 Se at 2.79–3.73 Å
   Se (0.000, 0.635, 0.223): 7 Pb at 2.79–3.73 Å
C) Fm-3m, 56.5 Å³ per formula unit, energy above the lowest 0.0 kJ/mol; a = 6.090 Å
   Pb (0.500, 0.000, 0.500): 6 Se at 3.04 Å
   Se (0.500, 0.000, 0.000): 6 Pb at 3.04 Å